## Crystal structures (calculated, ±0.05 eV per atom)

### KAu2O4
Space group P4_2/mmc (No. 131), 14 atoms in the conventional cell
Cell: a = 6.876 Å, c = 5.469 Å
K ×2 at 0.0000 0.5000 0.0000
Au ×4 at 0.5000 0.2956 0.0000
O ×8 at 0.7076 0.7076 0.2500
Volume 129.3 Å³ per formula unit, formation energy -2.12 eV per formula unit

### KAuS2O8
Space group C2/c (No. 15), 48 atoms in the conventional cell
Cell: a = 11.005 Å, b = 7.128 Å, c = 9.348 Å, β = 118.41 °
K ×4 at 0.5000 0.4737 0.7500
Au ×4 at 0.0000 0.5000 0.5000
S ×8 at 0.7002 0.9847 0.8616
O ×8 at 0.3519 0.7979 0.6787
O ×8 at 0.3859 0.1153 0.7839
O ×8 at 0.8441 0.0140 0.9160
O ×8 at 0.3268 0.0676 0.5041
Volume 161.2 Å³ per formula unit, formation energy -16.59 eV per formula unit

### K2AuP
Space group Cmcm (No. 63), 16 atoms in the conventional cell
Cell: a = 9.676 Å, b = 7.389 Å, c = 6.050 Å
K ×8 at 0.8279 0.6451 0.7500
P ×4 at 0.5000 0.2474 0.2500
Au ×4 at 0.5000 0.5000 0.5000
Volume 108.1 Å³ per formula unit, formation energy -1.93 eV per formula unit

### KAuPSe3
Space group C2/m (No. 12), 24 atoms in the conventional cell
Cell: a = 12.075 Å, b = 7.173 Å, c = 8.053 Å, β = 114.84 °
K ×4 at 0.1982 0.5000 0.2427
P ×4 at 0.5220 0.5000 0.1497
Au ×4 at 0.0000 0.7419 0.5000
Se ×4 at 0.7153 0.5000 0.3044
Se ×8 at 0.9233 0.7469 0.1716
Volume 158.3 Å³ per formula unit, formation energy -3.10 eV per formula unit